Ternary sulfides from MnS and sulfides of group 13 (calculated, machine-learned potential, ±0.16 eV)

element,reaction,reaction energy per formula unit formed (eV)
Al,Al2S3 + MnS = MnAl2S4,-0.24
Ga,Ga2S3 + MnS = MnGa2S4,-0.21
In,In2S3 + MnS = MnIn2S4,-0.15

Ternary sulfides from CoS and sulfides of the alkali metals (±0.11 eV)

element: Na, K, Rb, Cs
reaction: Na2S + CoS → Na2CoS2, K2S + CoS → K2CoS2, Rb2S + CoS → Rb2CoS2, Cs2S + CoS → Cs2CoS2
energy per formula unit of product (eV): −0.08, −0.60, −0.67, −0.72

Ternary sulfides from HgS and sulfides of the alkali metals (±0.2 eV)

element	reaction	reaction energy per formula unit formed (eV)
Na	Na2S + 3 HgS ⟶ Na2Hg3S4	-0.34
K	K2S + 3 HgS ⟶ K2Hg3S4	-1.05
Cs	Cs2S + 3 HgS ⟶ Cs2Hg3S4	-1.55

Ternary sulfides from Pr2S3 and sulfides of the alkali metals (±9 kJ/mol)

element: Na, K, Rb, Cs
reaction: Na2S + Pr2S3 = 2 NaPrS2, K2S + Pr2S3 = 2 KPrS2, Rb2S + Pr2S3 = 2 RbPrS2, Cs2S + Pr2S3 = 2 CsPrS2
reaction energy per formula unit formed (kJ/mol): -33, -58, -59, -55
change in volume (%): 4.1, 1.6, 0.5, 5.3